## Crystal structure (computed, ±0.03 eV per atom)

Na8TiO6
Space group P6_3cm (No. 185), 90 atoms in the conventional cell
Cell: a = 11.396 Å, c = 11.687 Å
Na ×6 at 0.8423 0.8423 0.4632
Na ×6 at 0.5112 0.5112 0.6582
Na ×12 at 0.8142 0.6577 0.8254
Na ×12 at 0.7889 0.6285 0.0845
Na ×12 at 0.5826 0.4472 0.4277
Ti ×4 at 0.6667 0.3333 0.6870
Ti ×2 at 0.0000 0.0000 0.7161
O ×6 at 0.8486 0.8486 0.2677
O ×6 at 0.6584 0.6584 0.5239
O ×6 at 0.6587 0.6587 0.9484
O ×12 at 0.6701 0.4858 0.2384
O ×4 at 0.6667 0.3333 0.5313
O ×2 at 0.0000 0.0000 0.5616
Volume 219.1 Å³ per formula unit, formation energy -28.48 eV per formula unit

---

## Crystal structures

### NaTi8O16
Space group Cm (No. 8), 50 atoms in the conventional cell
Cell: a = 10.376 Å, b = 5.911 Å, c = 10.514 Å, β = 117.88 °
Na ×2 at 0.3636 0.5000 0.5194; neighbours 7 O at 1.99–2.96 Å
Ti ×4 at 0.6803 0.7597 0.6498; neighbours 6 O at 1.94–2.05 Å, 1 Ti at 2.84 Å
Ti ×2 at 0.5482 0.0000 0.3561; neighbours 6 O at 1.89–2.09 Å
Ti ×2 at 0.5402 0.5000 0.8721; neighbours 6 O at 1.90–2.00 Å
Ti ×2 at 0.5244 0.0000 0.8574; neighbours 6 O at 1.86–2.10 Å
Ti ×4 at 0.2143 0.7437 0.1422; neighbours 6 O at 1.90–2.01 Å, 1 Ti at 2.88 Å
Ti ×2 at 0.5841 0.5000 0.3661; neighbours 6 O at 1.89–2.06 Å
O ×4 at 0.5846 0.7502 0.7700; neighbours 3 Ti at 1.94–2.00 Å, 1 Na at 2.96 Å
O ×2 at 0.5392 0.0000 0.5314; neighbours 3 Ti at 1.89–2.00 Å
O ×2 at 0.8288 0.0000 0.7272; neighbours 3 Ti at 1.97–2.00 Å, 1 Na at 2.38 Å
O ×2 at 0.8243 0.5000 0.7382; neighbours 3 Ti at 1.86–2.04 Å
O ×4 at 0.6953 0.7572 0.4621; neighbours 3 Ti at 1.89–2.05 Å, 1 Na at 2.12 Å
O ×4 at 0.5144 0.2506 0.9725; neighbours 3 Ti at 1.90–2.01 Å
O ×2 at 0.1608 0.5000 0.2351; neighbours 3 Ti at 1.96–2.09 Å, 1 Na at 2.73 Å
O ×2 at 0.2349 0.0000 0.0350; neighbours 3 Ti at 1.94 Å
O ×2 at 0.2334 0.5000 0.0347; neighbours 3 Ti at 1.90–2.10 Å
O ×2 at 0.5645 0.5000 0.5408; neighbours 3 Ti at 1.94–1.96 Å, 1 Na at 1.99 Å
O ×4 at 0.4255 0.2564 0.2711; neighbours 3 Ti at 1.91–2.06 Å
O ×2 at 0.1653 0.0000 0.2358; neighbours 3 Ti at 1.91–2.00 Å
Volume 285.0 Å³ per formula unit, formation energy -78.28 eV per formula unit

---

### Na4Ti11O24
Space group P1 (No. 1), 39 atoms in the conventional cell
Cell: a = 6.132 Å, b = 8.640 Å, c = 10.268 Å, α = 113.18 °, β = 105.75 °, γ = 92.72 °
Na ×1 at 0.2075 0.4204 0.6904; neighbours 4 O at 2.14–2.18 Å
Na ×1 at 0.5211 0.7408 0.3271; neighbours 4 O at 2.15–2.17 Å
Na ×1 at 0.5745 0.7047 0.0010; neighbours 6 O at 2.24–2.50 Å
Na ×1 at 0.8236 0.0906 0.0056; neighbours 4 O at 2.11–2.14 Å
Ti ×1 at 0.0559 0.6994 0.9775; neighbours 6 O at 1.81–2.12 Å, 1 Ti at 2.88 Å
Ti ×1 at 0.3847 0.0299 0.1707; neighbours 6 O at 1.74–2.33 Å
Ti ×1 at 0.6154 0.2193 0.5076; neighbours 6 O at 1.84–2.16 Å, 1 Ti at 2.90 Å
Ti ×1 at 0.2509 0.8948 0.8450; neighbours 6 O at 1.79–2.20 Å
Ti ×1 at 0.9016 0.0295 0.6607; neighbours 6 O at 1.84–2.20 Å
Ti ×1 at 0.7096 0.3727 0.3191; neighbours 6 O at 1.79–2.41 Å, 1 Ti at 2.90 Å
Ti ×1 at 0.0893 0.6967 0.5064; neighbours 6 O at 1.86–2.13 Å
Ti ×1 at 0.7655 0.3695 0.8487; neighbours 6 O at 1.77–2.23 Å, 2 Ti at 2.88 Å
Ti ×1 at 0.9502 0.5541 0.1691; neighbours 6 O at 1.75–2.22 Å, 1 Ti at 2.88 Å
Ti ×1 at 0.3832 0.0335 0.6442; neighbours 6 O at 1.79–2.28 Å
Ti ×1 at 0.2351 0.3687 0.3430; neighbours 6 O at 1.85–2.17 Å
O ×1 at 0.0927 0.9423 0.9980; neighbours 3 Ti at 1.98–2.02 Å, 1 Na at 2.14 Å
O ×1 at 0.0723 0.4790 0.9970; neighbours 3 Ti at 1.97–2.00 Å
O ×1 at 0.3697 0.8210 0.1540; neighbours 2 Ti at 1.74–2.12 Å, 2 Na at 2.15–2.24 Å
O ×1 at 0.2234 0.6778 0.8445; neighbours 2 Ti at 1.87 Å, 2 Na at 2.14–2.25 Å
O ×1 at 0.5918 0.4296 0.4828; neighbours 3 Ti at 1.91–2.17 Å
O ×1 at 0.5934 0.9897 0.5141; neighbours 3 Ti at 1.99–2.04 Å, 1 Na at 2.17 Å
O ×1 at 0.2239 0.1000 0.7934; neighbours 3 Ti at 1.95–2.04 Å
O ×1 at 0.4182 0.3112 0.1982; neighbours 3 Ti at 1.79–2.33 Å
O ×1 at 0.5045 0.9861 0.0044; neighbours 2 Ti at 1.79–1.95 Å, 2 Na at 2.11–2.48 Å
O ×1 at 0.6941 0.1472 0.3245; neighbours 3 Ti at 1.94–2.01 Å
O ×1 at 0.8928 0.2623 0.6525; neighbours 3 Ti at 1.84–2.23 Å, 1 Na at 2.16 Å
O ×1 at 0.3733 0.8216 0.6695; neighbours 3 Ti at 1.95–2.02 Å
O ×1 at 0.9356 0.8109 0.6524; neighbours 3 Ti at 1.88–2.20 Å
O ×1 at 0.4744 0.2680 0.6686; neighbours 3 Ti at 1.97–2.04 Å, 1 Na at 2.15 Å
O ×1 at 0.8040 0.6012 0.3343; neighbours 3 Ti at 1.96–2.04 Å, 1 Na at 2.16 Å
O ×1 at 0.6657 0.4271 0.0056; neighbours 2 Ti at 1.77–1.96 Å, 1 Na at 2.50 Å
O ×1 at 0.0921 0.4761 0.4954; neighbours 3 Ti at 1.86–2.41 Å, 1 Na at 2.18 Å
O ×1 at 0.1048 0.9438 0.5069; neighbours 3 Ti at 1.79–2.20 Å
O ×1 at 0.7777 0.5876 0.8421; neighbours 2 Ti at 1.81–1.91 Å, 1 Na at 2.27 Å
O ×1 at 0.9361 0.7474 0.1511; neighbours 2 Ti at 1.75–2.01 Å, 1 Na at 2.25 Å
O ×1 at 0.7538 0.1183 0.8009; neighbours 3 Ti at 1.84–2.28 Å, 1 Na at 2.14 Å
O ×1 at 0.9443 0.3185 0.2077; neighbours 3 Ti at 1.85–2.22 Å, 1 Na at 2.13 Å
O ×1 at 0.2271 0.6072 0.3430; neighbours 3 Ti at 1.98–2.06 Å, 1 Na at 2.17 Å
O ×1 at 0.2788 0.1549 0.3428; neighbours 3 Ti at 1.88–2.16 Å
Volume 474.0 Å³ per formula unit, formation energy -116.72 eV per formula unit

---

### Na2Ti12O25
Space group P2/m (No. 10), 39 atoms in the conventional cell
Cell: a = 9.245 Å, b = 3.729 Å, c = 14.398 Å, β = 106.22 °
Na ×2 at 0.7052 0.5000 0.9592; neighbours 6 O at 2.45–2.93 Å
Ti ×2 at 0.6328 0.5000 0.5936; neighbours 6 O at 1.84–2.13 Å
Ti ×2 at 0.0108 0.0000 0.8759; neighbours 6 O at 1.82–2.13 Å
Ti ×2 at 0.6838 0.5000 0.3531; neighbours 6 O at 1.75–2.25 Å
Ti ×2 at 0.9690 0.5000 0.2940; neighbours 6 O at 1.76–2.26 Å
Ti ×2 at 0.6026 0.0000 0.7582; neighbours 6 O at 1.75–2.23 Å
Ti ×2 at 0.3143 0.0000 0.8244; neighbours 6 O at 1.79–2.22 Å
O ×2 at 0.5198 0.0000 0.8675; neighbours 2 Ti at 1.83–1.93 Å, 2 Na at 2.63 Å
O ×2 at 0.6224 0.0000 0.6219; neighbours 3 Ti at 1.92–2.02 Å
O ×2 at 0.7195 0.5000 0.2165; neighbours 4 Ti at 1.95–2.26 Å
O ×2 at 0.8390 0.5000 0.6413; neighbours 2 Ti at 1.76–1.84 Å
O ×2 at 0.2389 0.0000 0.9263; neighbours 2 Ti at 1.79–2.03 Å, 2 Na at 2.45 Å
O ×2 at 0.9890 0.5000 0.1551; neighbours 3 Ti at 1.92–2.06 Å
O ×2 at 0.5647 0.5000 0.7224; neighbours 4 Ti at 1.94–2.25 Å
O ×2 at 0.6067 0.5000 0.4612; neighbours 3 Ti at 1.85–2.13 Å
O ×2 at 0.0715 0.0000 0.7439; neighbours 4 Ti at 1.95–2.22 Å
O ×2 at 0.8807 0.5000 0.3969; neighbours 2 Ti at 1.75–1.88 Å
O ×2 at 0.7916 0.0000 0.8268; neighbours 2 Ti at 1.75–1.95 Å, 2 Na at 2.93 Å
O ×2 at 0.3560 0.0000 0.6844; neighbours 4 Ti at 1.95–2.23 Å
O ×1 at 0.0000 0.0000 0.0000; neighbours 2 Ti at 1.82 Å
Volume 476.7 Å³ per formula unit, formation energy -123.86 eV per formula unit